Polymorphs of Li4FeP6O18 (computed, ±7 meV/atom)

A) P1, 324.7 Å³ per formula unit, energy above the lowest 7 meV/atom
   Li: 4 to 5 O at 1.97–2.45 Å
   Fe: 5 O at 1.99–2.22 Å
   P: 4 O at 1.46–1.62 Å
   O: 1 to 2 P at 1.46–1.62 Å, 0 to 3 Li at 1.97–2.45 Å, 0 to 1 Fe at 1.99–2.22 Å

B) C2/c, 320.9 Å³ per formula unit, energy above the lowest 0 meV/atom
   Li: 4 O at 1.89–2.13 Å
   Fe: 6 O at 2.08–2.18 Å
   P: 4 O at 1.48–1.61 Å
   O: 1 to 2 P at 1.48–1.61 Å, 0 to 2 Li at 1.89–2.13 Å, 0 to 1 Fe at 2.08–2.18 Å

---

Polymorphs of Li4FeTe3O12 (±13 kJ/mol)

A) P2, 214.3 Å³ per formula unit, energy above the lowest 0.0 kJ/mol; a = 4.918 Å, b = 8.495 Å, c = 5.130 Å, β = 91.4 °
   Li: 4 to 6 O at 1.86–2.29 Å
   Fe: 6 O at 1.99–2.08 Å
   Te: 6 O at 1.87–2.06 Å
   O: 1 to 2 Te at 1.87–2.06 Å, 0 to 1 Fe at 1.99–2.08 Å, 1 to 2 Li at 1.86–2.29 Å

B) P1, 202.6 Å³ per formula unit, energy above the lowest 24.2 kJ/mol; a = 5.092 Å, b = 5.394 Å, c = 7.396 Å, α = 85.7 °, β = 89.9 °, γ = 89.9 °
   Li: 5 to 6 O at 1.89–2.46 Å
   Fe: 6 O at 1.95–2.12 Å
   Te: 6 O at 1.88–2.00 Å
   O: 1 to 2 Te at 1.88–2.00 Å, 1 to 3 Li at 1.89–2.46 Å, 0 to 1 Fe at 1.95–2.12 Å

---

Polymorphs of Li4FeW2TeO12 (±3 kcal/mol)

a) P1, 204.5 Å³ per formula unit, energy above the lowest 1.8 kcal/mol; a = 5.089 Å, b = 7.441 Å, c = 10.842 Å, α = 85.1 °, β = 89.5 °, γ = 89.5 °
   Li: 3 to 6 O at 1.88–2.45 Å
   Fe: 6 O at 1.89–2.23 Å
   Te: 5 to 6 O at 1.85–2.44 Å
   W: 6 O at 1.74–2.21 Å
   O: 0 to 1 Te at 1.85–2.44 Å, 1 to 2 Li at 1.88–2.45 Å, 1 W at 1.74–2.21 Å, 0 to 1 Fe at 1.89–2.23 Å

b) P1, 199.7 Å³ per formula unit, energy above the lowest 15.4 kcal/mol; a = 5.059 Å, b = 5.367 Å, c = 7.379 Å, α = 85.5 °, β = 89.8 °, γ = 89.9 °
   Li: 6 O at 1.91–2.44 Å
   Fe: 6 O at 1.95–2.06 Å
   Te: 6 O at 1.91–2.01 Å
   W: 6 O at 1.84–2.07 Å
   O: 0 to 1 Te at 1.91–2.01 Å, 1 to 3 Li at 1.91–2.44 Å, 1 W at 1.84–2.07 Å, 0 to 1 Fe at 1.95–2.06 Å

c) P1, 204.7 Å³ per formula unit, energy above the lowest 4.8 kcal/mol; a = 5.071 Å, b = 5.418 Å, c = 14.967 Å, α = 95.5 °, β = 90.2 °, γ = 90.2 °
   Li: 4 to 6 O at 1.90–2.44 Å
   Fe: 6 O at 1.90–2.37 Å
   Te: 5 to 6 O at 1.84–2.43 Å
   W: 6 O at 1.76–2.21 Å
   O: 0 to 1 Te at 1.84–2.43 Å, 1 to 3 Li at 1.90–2.44 Å, 1 W at 1.76–2.21 Å, 0 to 1 Fe at 1.90–2.37 Å

d) P1, 204.6 Å³ per formula unit, energy above the lowest 0.0 kcal/mol; a = 5.416 Å, b = 9.008 Å, c = 9.037 Å, α = 68.7 °, β = 85.5 °, γ = 85.8 °
   Li: 4 to 6 O at 1.92–2.48 Å
   Fe: 6 O at 1.90–2.21 Å
   Te: 4 to 6 O at 1.86–2.41 Å
   W: 6 O at 1.75–2.16 Å
   O: 0 to 1 Te at 1.86–2.41 Å, 1 to 3 Li at 1.92–2.48 Å, 1 W at 1.75–2.16 Å, 0 to 1 Fe at 1.90–2.21 Å

e) P1, 204.1 Å³ per formula unit, energy above the lowest 3.2 kcal/mol; a = 7.396 Å, b = 7.454 Å, c = 7.458 Å, α = 85.7 °, β = 85.9 °, γ = 86.1 °
   Li: 4 to 6 O at 1.89–2.43 Å
   Fe: 6 O at 1.91–2.27 Å
   Te: 3 to 6 O at 1.87–1.97 Å
   W: 6 O at 1.75–2.18 Å
   O: 0 to 1 Te at 1.87–1.97 Å, 1 to 3 Li at 1.89–2.43 Å, 1 W at 1.75–2.18 Å, 0 to 1 Fe at 1.91–2.27 Å

---

Polymorphs of Li4GeS4 (±1.4 kcal/mol)

a) Pnma, 163.8 Å³ per formula unit, energy above the lowest 0.0 kcal/mol; a = 13.944 Å, b = 7.682 Å, c = 6.116 Å
   Li: 4 to 6 S at 2.38–2.87 Å
   Ge: 4 S at 2.20–2.23 Å
   S: 1 Ge at 2.20–2.23 Å, 4 to 5 Li at 2.38–2.87 Å

b) P2_12_12_1, 163.8 Å³ per formula unit, energy above the lowest 0.0 kcal/mol; a = 6.113 Å, b = 7.681 Å, c = 13.957 Å
   Li: 4 to 6 S at 2.38–2.88 Å
   Ge: 4 S at 2.20–2.23 Å
   S: 1 Ge at 2.20–2.23 Å, 4 to 5 Li at 2.38–2.88 Å

c) Pnma, 162.0 Å³ per formula unit, energy above the lowest 4.8 kcal/mol; a = 13.282 Å, b = 7.738 Å, c = 6.304 Å
   Li: 4 to 5 S at 2.29–2.81 Å
   Ge: 4 S at 2.19–2.23 Å
   S: 1 Ge at 2.19–2.23 Å, 3 to 5 Li at 2.29–2.81 Å

---

Polymorphs of Li4MgNi3O8 (±10 kJ/mol)

1) C2/c, 132.5 Å³ per formula unit, relative energy 0.0 kJ/mol; a = 9.996 Å, b = 5.694 Å, c = 9.911 Å, β = 110.0 °
   Li: 6 O at 1.99–2.26 Å
   Mg: 6 O at 2.01–2.03 Å
   Ni: 6 O at 1.88–2.08 Å
   O: 2 to 3 Ni at 1.88–2.08 Å, 3 Li at 1.99–2.26 Å, 0 to 1 Mg at 2.01–2.03 Å

2) C2/m, 132.4 Å³ per formula unit, relative energy 2.8 kJ/mol; a = 9.852 Å, b = 5.728 Å, c = 5.783 Å, β = 125.7 °
   Li: 6 O at 2.00–2.19 Å
   Mg: 6 O at 2.01–2.02 Å
   Ni: 6 O at 1.88–2.08 Å
   O: 2 to 3 Ni at 1.88–2.08 Å, 0 to 1 Mg at 2.01–2.02 Å, 3 Li at 2.00–2.19 Å

3) P2/c, 132.4 Å³ per formula unit, relative energy 1.2 kJ/mol; a = 5.713 Å, b = 5.691 Å, c = 9.906 Å, β = 124.7 °
   Li: 6 O at 1.97–2.20 Å
   Mg: 6 O at 2.01–2.03 Å
   Ni: 6 O at 1.88–2.08 Å
   O: 2 to 3 Ni at 1.88–2.08 Å, 3 Li at 1.97–2.20 Å, 0 to 1 Mg at 2.01–2.03 Å

---

Polymorphs of Li4Mn2Ti3V3O16 (±7 meV/atom)

1) P1, 291.0 Å³ per formula unit, relative energy 7 meV/atom; a = 5.839 Å, b = 5.859 Å, c = 9.809 Å, α = 89.4 °, β = 89.3 °, γ = 60.1 °
   Li: 4 O at 1.78–2.13 Å
   Ti: 6 O at 1.79–2.26 Å, 0 to 1 V at 2.90 Å
   Mn: 6 O at 2.06–2.31 Å
   V: 6 O at 1.72–2.15 Å, 0 to 1 V at 2.87 Å, 0 to 1 Ti at 2.90 Å
   O: 0 to 2 V at 1.72–2.15 Å, 1 Li at 1.78–2.13 Å, 0 to 1 Mn at 2.06–2.31 Å, 0 to 2 Ti at 1.79–2.26 Å

2) P1, 291.0 Å³ per formula unit, relative energy 0 meV/atom; a = 5.840 Å, b = 5.851 Å, c = 9.815 Å, α = 89.9 °, β = 89.7 °, γ = 60.2 °
   Li: 4 O at 1.79–2.06 Å
   Ti: 6 O at 1.78–2.30 Å
   Mn: 6 O at 2.07–2.32 Å
   V: 6 O at 1.72–2.15 Å
   O: 0 to 2 Ti at 1.78–2.30 Å, 1 Li at 1.79–2.06 Å, 0 to 2 V at 1.72–2.15 Å, 0 to 1 Mn at 2.07–2.32 Å